Crystal structures (calculated, ±0.05 eV/atom)

### Na4ReN3
Space group Cc (No. 9), 32 atoms in the conventional cell
Cell: a = 10.860 Å, b = 5.994 Å, c = 8.771 Å, β = 114.21 °
Na ×4 at 0.3171 0.3028 0.8644
Na ×4 at 0.1183 0.3227 0.4737
Na ×4 at 0.8952 0.6427 0.5433
Na ×4 at 0.7030 0.6652 0.1394
Re ×4 at 0.9887 0.8486 0.2520
N ×4 at 0.9569 0.5737 0.3087
N ×4 at 0.1524 0.9813 0.3550
N ×4 at 0.8393 0.0070 0.1315
Volume 130.2 Å³ per formula unit, formation energy −0.284 eV/atom

### LiV3P3O11
Space group P2_1/c (No. 14), 72 atoms in the conventional cell
Cell: a = 9.677 Å, b = 9.600 Å, c = 10.046 Å, β = 117.06 °
Li ×4 at 0.8602 0.8172 0.2703
V ×4 at 0.2282 0.8602 0.8830
V ×4 at 0.5881 0.6250 0.0918
V ×4 at 0.5771 0.3576 0.2636
P ×4 at 0.1019 0.5503 0.7604
P ×4 at 0.7425 0.0599 0.4192
P ×4 at 0.6116 0.6567 0.4314
O ×4 at 0.2666 0.2244 0.9280
O ×4 at 0.0654 0.7033 0.7521
O ×4 at 0.1257 0.5046 0.9279
O ×4 at 0.9782 0.4583 0.6530
O ×4 at 0.7391 0.4764 0.2318
O ×4 at 0.7769 0.0094 0.2961
O ×4 at 0.5459 0.2210 0.0830
O ×4 at 0.7314 0.2177 0.4286
O ×4 at 0.6146 0.7168 0.2895
O ×4 at 0.6177 0.4990 0.4385
O ×4 at 0.4112 0.4931 0.0933
Volume 207.8 Å³ per formula unit, formation energy −2.467 eV/atom

Crystal structures (±0.07 eV/atom)

### Tl2ZnC4N4
Space group F-43c (No. 219), 704 atoms in the conventional cell
Cell: a = 24.544 Å
Tl ×32 at 0.9379 0.5621 0.9379
Tl ×96 at 0.6627 0.7093 0.5599
Zn ×32 at 0.1302 0.8698 0.1302
Zn ×8 at 0.7500 0.7500 0.7500
Zn ×24 at 0.0000 0.0000 0.7500
C ×96 at 0.0864 0.6932 0.3390
C ×96 at 0.0638 0.9809 0.2986
C ×32 at 0.7022 0.7978 0.7978
C ×32 at 0.9173 0.9173 0.9173
N ×32 at 0.0552 0.9448 0.0552
N ×96 at 0.9010 0.5322 0.8276
N ×96 at 0.8183 0.5608 0.7275
N ×32 at 0.8253 0.6747 0.8253
Volume 231.0 Å³ per formula unit, formation energy 0.263 eV/atom

### Na5Al3SnSi3S3O24
Space group P1 (No. 1), 117 atoms in the conventional cell
Cell: a = 8.594 Å, b = 8.607 Å, c = 21.650 Å, α = 89.48 °, β = 88.21 °, γ = 60.33 °
Na: neighbours 6 to 9 O at 2.19–3.03 Å
Al: neighbours 5 to 6 O at 1.72–2.15 Å
Si: neighbours 4 O at 1.58–1.68 Å
Sn: neighbours 6 O at 1.92–2.16 Å
S: neighbours 4 O at 1.43–1.52 Å
O: neighbours 0 to 1 S at 1.43–1.52 Å, 0 to 1 Al at 1.72–2.15 Å, 0 to 3 Na at 2.19–3.03 Å, 0 to 1 Si at 1.58–1.68 Å, 0 to 1 Sn at 1.92–2.16 Å
Volume 463.6 Å³ per formula unit, formation energy -2.449 eV/atom

### K2UH4P2O10
Space group P2_1 (No. 4), 38 atoms in the conventional cell
Cell: a = 7.110 Å, b = 6.945 Å, c = 10.491 Å, β = 107.23 °
K ×2 at 0.6223 0.6965 0.5871
K ×2 at 0.4371 0.4640 0.0770
U ×2 at 0.0707 0.7597 0.2227
P ×2 at 0.9782 0.2562 0.1243
P ×2 at 0.1113 0.5555 0.5451
H ×2 at 0.8472 0.2561 0.2009
H ×2 at 0.1487 0.7449 0.5900
H ×2 at 0.2390 0.0457 0.6380
H ×2 at 0.5563 0.9945 0.2526
O ×2 at 0.8107 0.7551 0.1348
O ×2 at 0.3293 0.7583 0.3093
O ×2 at 0.1059 0.0773 0.1602
O ×2 at 0.8460 0.2553 0.9806
O ×2 at 0.1069 0.4345 0.1648
O ×2 at 0.0079 0.5720 0.3939
O ×2 at 0.3063 0.4531 0.5791
O ×2 at 0.9664 0.4755 0.6134
O ×2 at 0.6272 0.4884 0.3468
O ×2 at 0.4866 0.5731 0.8306
Volume 247.4 Å³ per formula unit, formation energy -1.897 eV/atom

### Na7AlH2C4O12F4
Space group P-1 (No. 2), 30 atoms in the conventional cell
Cell: a = 6.398 Å, b = 6.582 Å, c = 8.772 Å, α = 80.40 °, β = 82.73 °, γ = 61.89 °
Na ×1 at 0.0000 0.0000 0.0000
Na ×1 at 0.0000 0.5000 0.0000
Na ×1 at 0.5000 0.0000 0.0000
Na ×2 at 0.3412 0.3850 0.6421
Na ×2 at 0.6575 0.1188 0.3551
Al ×1 at 0.5000 0.5000 0.0000
H ×2 at 0.0019 0.2352 0.4901
C ×2 at 0.1757 0.1118 0.2997
C ×2 at 0.8163 0.3877 0.7158
O ×2 at 0.3589 0.9922 0.3744
O ×2 at 0.9701 0.2333 0.3805
O ×2 at 0.1615 0.1316 0.1567
O ×2 at 0.0285 0.2587 0.6634
O ×2 at 0.7832 0.3918 0.8655
O ×2 at 0.6476 0.5053 0.6269
F ×2 at 0.3594 0.3924 0.8917
F ×2 at 0.6341 0.2139 0.1062
Volume 320.8 Å³ per formula unit, formation energy -2.220 eV/atom